## Reaction energies between solids at 0 K (calculated, machine-learned potential)

2 AgBr + CaSe = Ag2Se + CaBr2
Formation energies (kJ/mol): AgBr -93.9; CaSe -446.6; Ag2Se -41.4; CaBr2 -671.8.
ΔE = 1×(-41.4) + 1×(-671.8) − 2×(-93.9) − 1×(-446.6) ≈ -79 ± 17 kJ/mol

2 KF + ZnCl2 = 2 KCl + ZnF2
Formation energies (kJ/mol): KF -568.1; ZnCl2 -420.0; KCl -436.9; ZnF2 -772.5.
ΔE = 2×(-436.9) + 1×(-772.5) − 2×(-568.1) − 1×(-420.0) ≈ -90 ± 5 kJ/mol

Y2S3 + 2 LaI3 = 2 YI3 + La2S3
Formation energies (kJ/mol): Y2S3 -1175; LaI3 -673; YI3 -631; La2S3 -1201.
ΔE = 2×(-631) + 1×(-1201) − 1×(-1175) − 2×(-673) = 58 ± 30 kJ/mol

6 CdSe + Hf3N4 = 2 Cd3N2 + 3 HfSe2
Formation energies (kJ/mol): CdSe -145.3; Hf3N4 -1191.0; Cd3N2 228.5; HfSe2 -444.5.
ΔE = 2×(228.5) + 3×(-444.5) − 6×(-145.3) − 1×(-1191.0) ≈ 1186 ± 60 kJ/mol

* * *

2 AgBr + CaTe -> Ag2Te + CaBr2   -1.57 ± 0.18 eV
3 MgCl2 + Gd2O3 -> 3 MgO + 2 GdCl3   -0.75 ± 0.2 eV
Li2S + BeCl2 -> 2 LiCl + BeS   -1.35 ± 0.14 eV
K2Se + SrI2 -> 2 KI + SrSe   -1.85 ± 0.18 eV
3 MgSe + 2 YF3 -> 3 MgF2 + Y2Se3   -0.95 ± 0.4 eV
2 CsF + Ag2Se -> Cs2Se + 2 AgF   3.83 ± 0.2 eV

* * *

## J2AgAlBr6, J = Na, K and Rb, space group Fm-3m (No. 225) (±0.03 eV/atom)

compound    a (Å)   J–Br distance (Å)  formation energy from the elements (eV/atom)
Na2AgAlBr6  10.470  3.70               -1.186
K2AgAlBr6   10.515  3.72               -1.381
Rb2AgAlBr6  10.559  3.74               -1.429

* * *

## Lowest-energy products of mixtures of solids, 0 K

AgBr + TaBr5: no products of lower energy found
PaBr5 + 5 Li = Pa + 5 LiBr   −828 ± 20 kJ/mol
Sm2Se3 + RuSe2: no products of lower energy found
Tb2Se3 + Lu2Se3: no products of lower energy found

* * *

## Reaction energies between solids at 0 K

3 AgBr + ScN ⟶ Ag3N + ScBr3   72 ± 6 kcal/mol
2 KF + CaTe ⟶ K2Te + CaF2   −18 ± 4 kcal/mol
3 K2O + Gd2S3 ⟶ 3 K2S + Gd2O3   −173 ± 7 kcal/mol
Mg3N2 + La2O3 ⟶ 3 MgO + 2 LaN   −30 ± 8 kcal/mol
2 GaF3 + Lu2O3 ⟶ Ga2O3 + 2 LuF3   −66 ± 5 kcal/mol
2 La2Se3 + 3 HfI4 ⟶ 4 LaI3 + 3 HfSe2   −75 ± 17 kcal/mol

* * *

## Lowest-energy products of mixtures of solids, 0 K

3 AgBr + Cr ⟶ 3 Ag + CrBr3
Formation energies (kJ/mol): AgBr -94; Cr 0; Ag 0; CrBr3 -388.
ΔE = 3×(0) + 1×(-388) − 3×(-94) − 1×(0) = -106 ± 13 kJ/mol

8 AgI + 3 Nb ⟶ 8 Ag + Nb3I8
Formation energies (kJ/mol): AgI -62.3; Nb 0.0; Ag 0.0; Nb3I8 -685.6.
ΔE = 8×(0.0) + 1×(-685.6) − 8×(-62.3) − 3×(0.0) ≈ -187 ± 40 kJ/mol

3 TlCl + Gd ⟶ 3 Tl + GdCl3
Formation energies (kJ/mol): TlCl -202.5; Gd 0.0; Tl 0.0; GdCl3 -1015.7.
ΔE = 3×(0.0) + 1×(-1015.7) − 3×(-202.5) − 1×(0.0) ≈ -408 ± 13 kJ/mol

* * *

## Bond lengths by coordination number

- Ag(II)–Br: neighbours 6, average length, median 2.65 Å, average length, middle 80% 2.63–2.69 Å, crystals 4, example KAgBr3

* * *

## Coordination of Ag by Br alone, 87 crystal sites

neighbours	share
6	80%
5	9%
4	7%
3	3%